Relaxed crystal structures (calculated, ±0.05 eV per atom)

### Yb5Si4
Space group Pnma (No. 62), 36 atoms in the conventional cell
Cell: a = 7.279 Å, b = 14.804 Å, c = 7.708 Å
Yb ×8 at 0.8175 0.3779 0.6777; neighbours 6 Si at 2.85–2.98 Å, 10 Yb at 3.41–4.08 Å
Yb ×8 at 0.4779 0.0944 0.3176; neighbours 7 Si at 3.03–3.58 Å, 11 Yb at 3.50–4.61 Å
Yb ×4 at 0.8515 0.7500 0.5154; neighbours 6 Si at 2.90–3.27 Å, 8 Yb at 3.41–3.57 Å
Si ×8 at 0.3547 0.9606 0.0299; neighbours 1 Si at 2.46 Å, 8 Yb at 2.85–3.58 Å
Si ×4 at 0.4756 0.7500 0.3923; neighbours 1 Si at 2.42 Å, 8 Yb at 2.90–3.27 Å
Si ×4 at 0.7429 0.7500 0.8838; neighbours 1 Si at 2.42 Å, 8 Yb at 2.95–3.21 Å
Volume 207.6 Å³ per formula unit, formation energy -5.23 eV per formula unit

---

### SmMo2Co10
Space group Immm (No. 71), 26 atoms in the conventional cell
Cell: a = 4.677 Å, b = 8.433 Å, c = 8.462 Å
Sm ×2 at 0.0000 0.5000 0.0000; neighbours 18 Co at 2.96–3.21 Å, 2 Mo at 3.03 Å, 2 Sm at 4.68 Å
Co ×4 at 0.5000 0.5000 0.7863; neighbours 8 Co at 2.43–2.64 Å, 2 Mo at 2.70 Å, 2 Sm at 2.96 Å
Co ×4 at 0.0000 0.7766 0.5000; neighbours 8 Co at 2.43–2.62 Å, 2 Mo at 2.61 Å, 2 Sm at 3.00 Å
Co ×8 at 0.7500 0.7500 0.7500; neighbours 8 Co at 2.34–2.58 Å, 2 Mo at 2.59 Å, 2 Sm at 3.21 Å
Co ×4 at 0.0000 0.5000 0.3597; neighbours 9 Co at 2.37–2.64 Å, 4 Mo at 2.88 Å, 1 Sm at 3.04 Å
Mo ×4 at 0.5000 0.3598 0.5000; neighbours 1 Mo at 2.36 Å, 12 Co at 2.59–2.88 Å, 1 Sm at 3.03 Å
Volume 166.9 Å³ per formula unit, formation energy -0.18 eV per formula unit

---

### La2Os2AlB2
Space group C2/c (No. 15), 56 atoms in the conventional cell
Cell: a = 16.662 Å, b = 6.066 Å, c = 10.355 Å, β = 114.00 °
La ×8 at 0.7461 0.1683 0.8489; neighbours 5 B at 2.78–3.02 Å, 6 Os at 3.16–3.41 Å, 5 La at 3.24–3.69 Å, 2 Al at 3.27–3.29 Å
La ×8 at 0.9461 0.3974 0.8351; neighbours 4 B at 2.85–3.07 Å, 4 La at 2.98–3.67 Å, 3 Al at 3.13–3.26 Å, 8 Os at 3.38–3.79 Å
Al ×8 at 0.5734 0.4010 0.6018; neighbours 4 Os at 2.57–2.75 Å, 1 Al at 2.77 Å, 5 La at 3.13–3.29 Å
B ×8 at 0.6122 0.1152 0.9415; neighbours 2 Os at 2.00 Å, 5 La at 2.78–2.94 Å
B ×8 at 0.8088 0.0921 0.6211; neighbours 3 Os at 2.12–2.14 Å, 4 La at 2.79–3.07 Å
Os ×8 at 0.5763 0.4224 0.8688; neighbours 2 B at 2.01–2.14 Å, 3 Al at 2.64–2.75 Å, 2 Os at 2.73–2.99 Å, 7 La at 3.25–3.79 Å
Os ×8 at 0.6722 0.1730 0.5156; neighbours 3 B at 2.00–2.14 Å, 1 Al at 2.57 Å, 2 Os at 2.89–2.99 Å, 7 La at 3.16–3.48 Å
Volume 119.5 Å³ per formula unit, formation energy -3.03 eV per formula unit

---

### KNaB2H8
Space group P3m1 (No. 156), 12 atoms in the conventional cell
Cell: a = 4.642 Å, c = 6.945 Å
K ×1 at 0.3333 0.6667 0.1560; neighbours 15 H at 2.68–2.93 Å, 6 B at 2.95–3.40 Å
Na ×1 at 0.6667 0.3333 0.6965; neighbours 9 H at 2.42 Å, 4 B at 2.53–2.90 Å
B ×1 at 0.6667 0.3333 0.3325; neighbours 4 H at 1.22 Å, 1 Na at 2.53 Å, 3 K at 2.95 Å
B ×1 at 0.0000 0.0000 0.8558; neighbours 4 H at 1.21 Å, 3 Na at 2.90 Å, 3 K at 3.40 Å
H ×1 at 0.6667 0.3333 0.1565; neighbours 1 B at 1.22 Å, 3 K at 2.68 Å
H ×1 at 0.0000 0.0000 0.0305; neighbours 1 B at 1.21 Å, 3 K at 2.82 Å
H ×3 at 0.1434 0.2867 0.7955; neighbours 1 B at 1.23 Å, 2 Na at 2.43 Å, 1 K at 2.93 Å
H ×3 at 0.8102 0.6203 0.3900; neighbours 1 B at 1.22 Å, 1 Na at 2.42 Å, 2 K at 2.84 Å
Volume 129.6 Å³ per formula unit, formation energy -4.76 eV per formula unit

---

### Mg2PmHo
Space group Fm-3m (No. 225), 16 atoms in the conventional cell
Cell: a = 7.583 Å
Pm ×4 at 0.0000 0.5000 0.0000; neighbours 8 Mg at 3.28 Å, 6 Ho at 3.79 Å
Ho ×4 at 0.0000 0.0000 0.0000; neighbours 8 Mg at 3.28 Å, 6 Pm at 3.79 Å
Mg ×8 at 0.7500 0.7500 0.7500; neighbours 4 Pm at 3.28 Å, 4 Ho at 3.28 Å
Volume 109.0 Å³ per formula unit, formation energy -0.45 eV per formula unit
Same arrangement of atoms: CaCeCd2, Mg2PrSm, LiBe2Pt, Li2CaSi

---

### NaTbS2
Space group R-3m (No. 166), 12 atoms in the conventional cell
Cell: a = 3.970 Å, c = 19.733 Å
Na ×3 at 0.6667 0.3333 0.8333; neighbours 6 S at 2.90 Å
Tb ×3 at 0.0000 0.0000 0.0000; neighbours 6 S at 2.75 Å
S ×6 at 0.0000 0.0000 0.7434; neighbours 3 Tb at 2.75 Å, 3 Na at 2.90 Å
Volume 89.8 Å³ per formula unit, formation energy -8.48 eV per formula unit
Same arrangement of atoms: CuGaTe2, HfZrN2, NaTmS2, AlTiN2

* * *

Relaxed crystal structures (±3 kJ/mol per atom)

La3Te4Br
Space group Pnma (No. 62), 32 atoms in the conventional cell
Cell: a = 16.319 Å, b = 4.356 Å, c = 14.232 Å
La ×4 at 0.6264 0.2500 0.9100
La ×4 at 0.6189 0.7500 0.2515
La ×4 at 0.6329 0.7500 0.5739
Te ×4 at 0.5716 0.2500 0.4192
Te ×4 at 0.7168 0.7500 0.0495
Te ×4 at 0.7322 0.7500 0.7772
Te ×4 at 0.5244 0.2500 0.1124
Br ×4 at 0.5678 0.2500 0.7033
Volume 252.9 Å³ per formula unit, formation energy -1488 kJ/mol

Xe
Space group I4/mmm (No. 139), 2 atoms in the conventional cell
Cell: a = 4.327 Å, c = 6.175 Å
Xe ×2 at 0.5000 0.5000 0.0000
Volume 57.8 Å³ per formula unit, formation energy 0 kJ/mol

Na6In5Ta3Si6S6O48
Space group P1 (No. 1), 222 atoms in the conventional cell
Cell: a = 8.793 Å, b = 15.243 Å, c = 22.500 Å, α = 89.59 °, β = 89.39 °, γ = 89.80 °
Na: neighbours 5 to 8 O at 2.18–3.04 Å
Ta: neighbours 6 O at 1.82–2.31 Å
In: neighbours 6 O at 1.96–2.45 Å
Si: neighbours 4 O at 1.55–1.72 Å
S: neighbours 4 O at 1.43–1.53 Å
O: neighbours 0 to 1 Si at 1.55–1.72 Å, 0 to 1 In at 1.96–2.45 Å, 0 to 3 Na at 2.18–3.04 Å, 0 to 1 S at 1.43–1.53 Å, 0 to 1 Ta at 1.82–2.31 Å
Volume 1005.2 Å³ per formula unit, formation energy -16345 kJ/mol

PbP2O6
Space group P2_1/c (No. 14), 72 atoms in the conventional cell
Cell: a = 7.265 Å, b = 7.962 Å, c = 17.261 Å, β = 91.33 °
P ×4 at 0.2495 0.7822 0.0890
P ×4 at 0.6379 0.8020 0.0403
P ×4 at 0.7355 0.5151 0.1412
P ×4 at 0.1292 0.9865 0.6922
Pb ×4 at 0.4796 0.1447 0.1763
Pb ×4 at 0.9739 0.1189 0.1039
O ×4 at 0.2045 0.5946 0.2636
O ×4 at 0.1511 0.3292 0.1828
O ×4 at 0.9170 0.9328 0.6884
O ×4 at 0.2073 0.5958 0.1159
O ×4 at 0.7506 0.1602 0.6116
O ×4 at 0.7127 0.3938 0.3431
O ×4 at 0.5748 0.9454 0.6894
O ×4 at 0.7413 0.8646 0.5677
O ×4 at 0.0971 0.6647 0.5349
O ×4 at 0.6897 0.6704 0.4587
O ×4 at 0.6705 0.5589 0.5972
O ×4 at 0.4273 0.7518 0.5400
Volume 124.8 Å³ per formula unit, formation energy -1950 kJ/mol

Mg6WBO8
Space group Amm2 (No. 38), 32 atoms in the conventional cell
Cell: a = 8.894 Å, b = 6.042 Å, c = 5.839 Å
Mg ×2 at 0.5000 0.5000 0.9897
Mg ×2 at 0.0000 0.5000 0.9541
Mg ×8 at 0.2271 0.2493 0.2388
B ×2 at 0.0000 0.5000 0.4908
W ×2 at 0.5000 0.5000 0.4889
O ×4 at 0.2674 0.5000 0.4877
O ×4 at 0.2437 0.5000 0.9907
O ×4 at 0.5000 0.2495 0.2393
O ×4 at 0.0000 0.8127 0.8431
Volume 156.9 Å³ per formula unit, formation energy -3645 kJ/mol

Li2GeSb2Te5
Space group R3m (No. 160), 30 atoms in the conventional cell
Cell: a = 4.262 Å, c = 52.607 Å
Li ×3 at 0.3333 0.6667 0.0797
Li ×3 at 0.6667 0.3333 0.1180
Ge ×3 at 0.0000 0.0000 0.0074
Sb ×3 at 0.0000 0.0000 0.1948
Sb ×3 at 0.3333 0.6667 0.2693
Te ×3 at 0.0000 0.0000 0.3019
Te ×3 at 0.3333 0.6667 0.1623
Te ×3 at 0.6667 0.3333 0.2325
Te ×3 at 0.6667 0.3333 0.0340
Te ×3 at 0.0000 0.0000 0.1005
Volume 275.8 Å³ per formula unit, formation energy -344 kJ/mol